Crystal structures of ScBrO (calculated, from a machine-learned potential, ±1.9 kJ/mol)

A) P4/nmm, 53.5 Å³ per formula unit, relative energy 16.9 kJ/mol
   Sc: 4 O at 2.07 Å, 4 Br at 3.02 Å
   Br: 4 Sc at 3.02 Å
   O: 4 Sc at 2.07 Å
B) Pmmn, 60.2 Å³ per formula unit, relative energy 0.0 kJ/mol
   Sc: 4 O at 2.07–2.14 Å, 2 Br at 2.64 Å
   Br: 2 Sc at 2.64 Å
   O: 4 Sc at 2.07–2.14 Å